Crystal structures (computed, machine-learned potential, ±5 kJ/mol per atom)

Na2Cd2FeP3O12
Space group C2 (No. 5), 80 atoms in the conventional cell
Cell: a = 12.240 Å, b = 12.698 Å, c = 6.546 Å, β = 114.91 °
Na ×2 at 0.5000 0.5373 0.5000; neighbours 6 O at 2.31–2.68 Å
Na ×2 at 0.5000 0.4862 0.0000; neighbours 8 O at 2.53–2.68 Å
Na ×4 at 0.5014 0.0024 0.2535; neighbours 7 O at 2.30–3.02 Å
Cd ×4 at 0.7727 0.1476 0.0938; neighbours 6 O at 2.13–2.35 Å
Cd ×2 at 0.5000 0.7737 0.0000; neighbours 6 O at 2.28–2.34 Å
Cd ×2 at 0.5000 0.2298 0.5000; neighbours 6 O at 2.29–2.46 Å
Fe ×4 at 0.2278 0.8409 0.3903; neighbours 6 O at 1.95–2.12 Å
P ×2 at 0.5000 0.7865 0.5000; neighbours 4 O at 1.53–1.55 Å
P ×2 at 0.5000 0.2263 0.0000; neighbours 4 O at 1.52–1.56 Å
P ×4 at 0.7651 0.8905 0.1232; neighbours 4 O at 1.53–1.56 Å
P ×4 at 0.2365 0.1032 0.3861; neighbours 4 O at 1.52–1.56 Å
O ×4 at 0.4013 0.8611 0.5049; neighbours 1 P at 1.55 Å, 1 Fe at 1.95 Å, 2 Na at 2.36–3.02 Å
O ×4 at 0.5813 0.1543 0.9410; neighbours 1 P at 1.52 Å, 1 Cd at 2.13 Å, 1 Na at 2.30 Å
O ×4 at 0.4602 0.7165 0.2912; neighbours 1 P at 1.53 Å, 2 Cd at 2.28 Å, 1 Na at 2.59 Å
O ×4 at 0.5579 0.2996 0.2098; neighbours 1 P at 1.56 Å, 1 Fe at 1.98 Å, 1 Cd at 2.46 Å, 1 Na at 2.68 Å
O ×4 at 0.8461 0.9872 0.1631; neighbours 1 P at 1.53 Å, 1 Cd at 2.20 Å, 2 Na at 2.31–2.53 Å
O ×4 at 0.1855 0.9925 0.3990; neighbours 1 P at 1.56 Å, 1 Fe at 2.00 Å, 2 Na at 2.64–2.68 Å
O ×4 at 0.6334 0.9150 0.0720; neighbours 1 P at 1.53 Å, 1 Cd at 2.34 Å, 2 Na at 2.35–2.62 Å
O ×4 at 0.3670 0.0929 0.4188; neighbours 1 P at 1.52 Å, 1 Cd at 2.29 Å, 2 Na at 2.37–2.59 Å
O ×4 at 0.7699 0.8291 0.9243; neighbours 1 P at 1.54 Å, 1 Fe at 2.08 Å, 1 Cd at 2.35 Å
O ×4 at 0.2311 0.1775 0.5686; neighbours 1 P at 1.55 Å, 1 Fe at 2.12 Å, 1 Cd at 2.26 Å
O ×4 at 0.8185 0.8224 0.3426; neighbours 1 P at 1.56 Å, 1 Fe at 2.07 Å, 1 Cd at 2.34 Å
O ×4 at 0.1507 0.1476 0.1555; neighbours 1 P at 1.54 Å, 2 Cd at 2.20–2.33 Å, 1 Na at 2.66 Å
Volume 230.7 Å³ per formula unit, formation energy -4437 kJ/mol

NaCdFeP2O8
Space group P1 (No. 1), 78 atoms in the conventional cell
Cell: a = 8.284 Å, b = 8.761 Å, c = 15.921 Å, α = 74.46 °, β = 86.58 °, γ = 77.91 °
Na: neighbours 4 to 6 O at 2.17–2.96 Å
Cd: neighbours 3 to 6 O at 2.11–2.61 Å
Fe: neighbours 3 to 6 O at 1.63–2.45 Å, 0 to 1 Fe at 2.60 Å
P: neighbours 3 to 4 O at 1.47–1.78 Å
O: neighbours 0 to 2 P at 1.47–1.78 Å, 0 to 2 Fe at 1.63–2.45 Å, 0 to 2 Cd at 2.11–2.61 Å, 0 to 1 O at 1.46–1.50 Å, 0 to 2 Na at 2.17–2.96 Å
Volume 181.4 Å³ per formula unit, formation energy -2268 kJ/mol

Nd6Fe13Cd
Space group I4/mcm (No. 140), 80 atoms in the conventional cell
Cell: a = 8.055 Å, c = 22.963 Å
Nd ×16 at 0.1619 0.6619 0.3129; neighbours 4 Fe at 2.93–3.30 Å, 2 Cd at 3.35 Å, 10 Nd at 3.52–4.27 Å
Nd ×8 at 0.0000 0.0000 0.1072; neighbours 12 Fe at 3.03–3.25 Å, 1 Cd at 3.28 Å, 5 Nd at 3.53–4.92 Å
Cd ×4 at 0.5000 0.5000 0.2500; neighbours 10 Nd at 3.28–3.35 Å
Fe ×16 at 0.1778 0.6778 0.4401; neighbours 9 Fe at 2.45–2.75 Å, 3 Nd at 2.93–3.16 Å
Fe ×16 at 0.7085 0.5669 0.5000; neighbours 11 Fe at 2.41–3.53 Å, 2 Nd at 3.03 Å
Fe ×16 at 0.3850 0.8850 0.4043; neighbours 7 Fe at 2.50–2.65 Å, 5 Nd at 3.09–3.30 Å
Fe ×4 at 0.0000 0.5000 0.5000; neighbours 12 Fe at 2.41–2.56 Å
Volume 372.5 Å³ per formula unit, formation energy -38 kJ/mol

---

Crystal structures (±0.7 kcal/mol per atom)

### CdFeO3
Space group P2_1/c (No. 14), 20 atoms in the conventional cell
Cell: a = 5.237 Å, b = 5.312 Å, c = 9.116 Å, β = 124.95 °
Cd ×4 at 0.7593 0.0419 0.2500; neighbours 6 O at 2.22–2.52 Å
Fe ×2 at 0.5000 0.5000 0.0000; neighbours 6 O at 1.97–1.99 Å
Fe ×2 at 0.0000 0.5000 0.5000; neighbours 6 O at 1.87–1.89 Å
O ×4 at 0.3338 0.5272 0.7434; neighbours 2 Fe at 1.89–1.98 Å, 2 Cd at 2.22–2.35 Å
O ×4 at 0.1466 0.7873 0.4519; neighbours 2 Fe at 1.87–1.99 Å, 2 Cd at 2.25–2.52 Å
O ×4 at 0.7572 0.7996 0.0467; neighbours 2 Fe at 1.88–1.97 Å, 2 Cd at 2.25–2.52 Å
Volume 52.0 Å³ per formula unit, formation energy -151 kcal/mol

---

### CdFe2O4
Space group Fd-3m (No. 227), 56 atoms in the conventional cell, origin choice 2
Cell: a = 8.670 Å
Cd ×8 at 0.1250 0.1250 0.6250; neighbours 4 O at 2.13 Å
Fe ×16 at 0.2500 0.2500 0.0000; neighbours 6 O at 2.03 Å
O ×32 at 0.2329 0.2329 0.2329; neighbours 3 Fe at 2.03 Å, 1 Cd at 2.13 Å
Volume 81.5 Å³ per formula unit, formation energy -259 kcal/mol

---

### Cd5Fe2P8O28
Space group C222_1 (No. 20), 172 atoms in the conventional cell
Cell: a = 8.749 Å, b = 9.898 Å, c = 23.886 Å
Cd ×4 at 0.1887 0.0000 0.0000; neighbours 6 O at 2.25–2.40 Å
Cd ×4 at 0.5799 0.0000 0.0000; neighbours 6 O at 2.18–2.36 Å
Cd ×4 at 0.0000 0.7943 0.2500; neighbours 6 O at 2.14–2.39 Å
Cd ×8 at 0.6895 0.1499 0.1335; neighbours 6 O at 2.19–2.54 Å
Fe ×8 at 0.9208 0.1598 0.3758; neighbours 6 O at 1.87–2.14 Å
P ×8 at 0.7501 0.0462 0.2678; neighbours 4 O at 1.48–1.62 Å
P ×8 at 0.1122 0.8672 0.3850; neighbours 4 O at 1.50–1.62 Å
P ×8 at 0.8984 0.2028 0.0077; neighbours 4 O at 1.50–1.59 Å
P ×8 at 0.3802 0.9533 0.1256; neighbours 4 O at 1.51–1.58 Å
O ×8 at 0.8728 0.1209 0.3014; neighbours 1 P at 1.53 Å, 1 Fe at 1.87 Å
O ×8 at 0.5162 0.0137 0.0959; neighbours 1 P at 1.51 Å, 2 Cd at 2.22–2.36 Å
O ×8 at 0.6715 0.1379 0.2264; neighbours 1 P at 1.51 Å, 2 Cd at 2.23 Å
O ×8 at 0.1984 0.9183 0.2583; neighbours 1 P at 1.48 Å, 1 Cd at 2.14 Å
O ×8 at 0.0524 0.8606 0.4491; neighbours 2 P at 1.59–1.62 Å
O ×8 at 0.0399 0.1597 0.0414; neighbours 1 P at 1.54 Å, 1 Fe at 2.01 Å, 1 Cd at 2.27 Å
O ×8 at 0.8946 0.2983 0.1293; neighbours 1 P at 1.54 Å, 1 Fe at 2.12 Å, 1 Cd at 2.32 Å
O ×8 at 0.2278 0.9982 0.0995; neighbours 1 P at 1.54 Å, 1 Fe at 2.14 Å, 1 Cd at 2.40 Å
O ×8 at 0.2704 0.8070 0.3856; neighbours 1 P at 1.51 Å, 1 Fe at 1.98 Å
O ×8 at 0.8944 0.0185 0.1272; neighbours 1 P at 1.53 Å, 1 Fe at 2.14 Å, 1 Cd at 2.22 Å
O ×8 at 0.8857 0.3540 0.0019; neighbours 1 P at 1.51 Å, 2 Cd at 2.23–2.25 Å
O ×8 at 0.7523 0.1428 0.0296; neighbours 1 P at 1.50 Å, 2 Cd at 2.18–2.54 Å
O ×8 at 0.6167 0.0111 0.3128; neighbours 2 P at 1.58–1.62 Å
O ×8 at 0.0020 0.7917 0.1498; neighbours 1 P at 1.50 Å, 2 Cd at 2.19–2.39 Å
Volume 517.1 Å³ per formula unit, formation energy -2238 kcal/mol

---

### CdFe2Sb2P6O24
Space group R-3 (No. 148), 105 atoms in the conventional cell
Cell: a = 8.258 Å, c = 21.989 Å
Cd ×3 at 0.0000 0.0000 0.0000; neighbours 6 O at 2.36 Å
Fe ×6 at 0.0000 0.0000 0.8537; neighbours 6 O at 1.93–2.06 Å
Sb ×6 at 0.6667 0.3333 0.6857; neighbours 6 O at 1.93 Å
P ×18 at 0.7072 0.7114 0.7495; neighbours 4 O at 1.49–1.56 Å
O ×18 at 0.0804 0.2225 0.6970; neighbours 1 P at 1.56 Å, 1 Sb at 1.94 Å
O ×18 at 0.5314 0.4195 0.9312; neighbours 1 P at 1.55 Å, 1 Sb at 1.93 Å
O ×18 at 0.2019 0.0041 0.8082; neighbours 1 P at 1.49 Å, 1 Fe at 1.93 Å
O ×18 at 0.8362 0.0322 0.9176; neighbours 1 P at 1.52 Å, 1 Fe at 2.06 Å, 1 Cd at 2.36 Å
Volume 432.9 Å³ per formula unit, formation energy -1769 kcal/mol